KMg14Nb polymorphs (computed, from a machine-learned potential, ±7 meV/atom)

A) P-6m2, 376.0 Å³ per formula unit, relative energy 30 meV/atom; a = 6.485 Å, c = 10.324 Å
   K (0.667, 0.333, 0.000): 12 Mg at 3.24–3.34 Å
   Mg (0.677, 0.839, 0.000): 10 Mg at 3.14–3.35 Å, 2 K at 3.24 Å
   Mg (0.662, 0.831, 0.500): 10 Mg at 3.05–3.29 Å, 2 Nb at 3.24 Å
   Mg (0.832, 0.168, 0.269): 1 Nb at 3.02 Å, 10 Mg at 3.05–3.34 Å, 1 K at 3.34 Å
   Mg (0.333, 0.667, 0.241): 12 Mg at 3.15–3.26 Å
   Nb (0.667, 0.333, 0.500): 12 Mg at 3.02–3.24 Å

B) P4/mmm, 372.9 Å³ per formula unit, relative energy 0 meV/atom; a = 6.542 Å, c = 8.713 Å
   K (0.000, 0.000, 0.000): 12 Mg at 3.27–3.31 Å
   Mg (0.000, 0.000, 0.500): 12 Mg at 3.27–3.29 Å
   Mg (0.500, 0.500, 0.500): 12 Mg at 3.04–3.27 Å
   Mg (0.500, 0.000, 0.000): 8 Mg at 3.19 Å, 2 Nb at 3.27 Å, 2 K at 3.27 Å
   Mg (0.500, 0.000, 0.500): 12 Mg at 3.17–3.27 Å
   Mg (0.269, 0.731, 0.252): 10 Mg at 3.03–3.51 Å, 1 Nb at 3.06 Å, 1 K at 3.31 Å
   Nb (0.500, 0.500, 0.000): 12 Mg at 3.06–3.27 Å


K3Nb polymorphs (±0.6 kcal/mol)

1) I4/mmm, 186.8 Å³ per formula unit, energy above the lowest 0.0 kcal/mol
   K: 4 Nb at 3.98 Å, 8 K at 3.98–4.19 Å
   K: 8 K at 3.98 Å, 4 Nb at 4.19 Å
   Nb: 12 K at 3.98–4.19 Å
2) P6_3/mmc, 188.8 Å³ per formula unit, energy above the lowest 0.4 kcal/mol
   K: 8 K at 3.81–4.35 Å, 4 Nb at 3.95–4.08 Å
   Nb: 12 K at 3.95–4.08 Å


Relaxed crystal structures (±0.7 kcal/mol per atom)

### KNb3F9
Space group P1 (No. 1), 26 atoms in the conventional cell
Cell: a = 6.905 Å, b = 6.949 Å, c = 8.096 Å, α = 87.96 °, β = 87.82 °, γ = 61.20 °
K ×1; neighbours 13 F at 2.54–3.41 Å
K ×1; neighbours 9 F at 2.45–3.10 Å
Nb ×1; neighbours 6 F at 2.01–2.18 Å, 2 Nb at 2.77–2.90 Å
Nb ×1; neighbours 6 F at 2.00–2.18 Å, 1 Nb at 2.77 Å
Nb ×1; neighbours 6 F at 2.05–2.19 Å, 2 Nb at 2.72–2.88 Å
Nb ×1; neighbours 6 F at 2.04–2.20 Å, 1 Nb at 2.90 Å
Nb ×1; neighbours 6 F at 2.04–2.16 Å, 1 Nb at 2.88 Å
Nb ×1; neighbours 6 F at 2.02–2.24 Å, 1 Nb at 2.72 Å
F ×1; neighbours 2 Nb at 2.12 Å, 1 K at 2.69 Å
F ×1; neighbours 2 Nb at 2.12 Å, 1 K at 2.72 Å
F ×1; neighbours 2 Nb at 2.15 Å, 1 K at 2.89 Å
F ×1; neighbours 2 Nb at 2.06 Å, 2 K at 2.57–3.32 Å
F ×1; neighbours 2 Nb at 2.08–2.20 Å, 2 K at 2.90–3.10 Å
F ×1; neighbours 2 Nb at 2.01–2.07 Å, 2 K at 2.49–3.37 Å
F ×1; neighbours 2 Nb at 2.07 Å, 1 K at 2.84 Å
F ×1; neighbours 2 Nb at 2.02–2.04 Å, 2 K at 2.48–2.84 Å
F ×1; neighbours 2 Nb at 2.04–2.06 Å
F ×1; neighbours 2 Nb at 2.08–2.12 Å
F ×1; neighbours 2 Nb at 2.18 Å
F ×1; neighbours 2 Nb at 2.07 Å, 1 K at 2.54 Å
F ×1; neighbours 2 Nb at 2.19–2.24 Å, 1 K at 2.85 Å
F ×1; neighbours 2 Nb at 2.05 Å, 2 K at 2.61–3.11 Å
F ×1; neighbours 2 Nb at 2.09–2.17 Å, 2 K at 2.88–3.02 Å
F ×1; neighbours 2 Nb at 2.00–2.08 Å, 2 K at 2.45–3.41 Å
F ×1; neighbours 2 Nb at 2.13 Å, 1 K at 2.72 Å
F ×1; neighbours 2 Nb at 2.10–2.15 Å, 1 K at 2.68 Å
Volume 170.0 Å³ per formula unit, formation energy -834 kcal/mol

---

### K2NbO3F
Space group I4mm (No. 107), 14 atoms in the conventional cell
Cell: a = 3.941 Å, c = 13.582 Å
K ×2; neighbours 5 O at 2.78 Å, 4 F at 2.79 Å
K ×2; neighbours 1 F at 2.58 Å, 8 O at 2.79–2.95 Å
Nb ×2; neighbours 5 O at 1.81–1.98 Å, 1 F at 2.24 Å
O ×4; neighbours 2 Nb at 1.98 Å, 4 K at 2.78–2.95 Å
O ×2; neighbours 1 Nb at 1.81 Å, 5 K at 2.79 Å
F ×2; neighbours 1 Nb at 2.24 Å, 5 K at 2.58–2.79 Å
Volume 105.5 Å³ per formula unit, formation energy -453 kcal/mol
Same arrangement of atoms: Ba2ScO3F

---

### KNb4O5F
Space group P4/mmm (No. 123), 11 atoms in the conventional cell
Cell: a = 4.144 Å, c = 8.313 Å
K ×1; neighbours 8 O at 2.93 Å, 4 F at 2.93 Å
Nb ×2; neighbours 4 O at 2.08 Å, 1 F at 2.17 Å, 4 Nb at 2.87 Å
Nb ×2; neighbours 4 O at 2.07–2.09 Å, 4 Nb at 2.87 Å
O ×4; neighbours 3 Nb at 2.08–2.09 Å, 2 K at 2.93 Å
O ×1; neighbours 4 Nb at 2.07 Å
F ×1; neighbours 2 Nb at 2.17 Å, 4 K at 2.93 Å
Volume 142.8 Å³ per formula unit, formation energy -637 kcal/mol

---

### K3Nb8O10F4
Space group P4mm (No. 99), 25 atoms in the conventional cell
Cell: a = 4.118 Å, c = 21.689 Å
K ×1; neighbours 5 F at 2.58–2.92 Å, 4 O at 2.81 Å
K ×1; neighbours 5 F at 2.45–2.92 Å, 4 O at 3.07 Å
K ×1; neighbours 5 F at 2.59–2.92 Å, 4 O at 2.80 Å
Nb ×1; neighbours 4 O at 2.06 Å, 1 F at 2.17 Å, 4 Nb at 2.87 Å
Nb ×1; neighbours 4 O at 2.06 Å, 1 F at 2.06 Å, 4 Nb at 2.90 Å
Nb ×2; neighbours 4 O at 2.06–2.11 Å, 2 Nb at 2.87 Å
Nb ×1; neighbours 4 O at 2.06 Å, 1 F at 2.17 Å, 4 Nb at 2.87 Å
Nb ×1; neighbours 1 F at 1.97 Å, 4 O at 2.06 Å
Nb ×2; neighbours 4 O at 2.06–2.10 Å, 4 Nb at 2.87–2.90 Å
O ×2; neighbours 3 Nb at 2.06–2.10 Å, 2 K at 2.81 Å
O ×2; neighbours 3 Nb at 2.06–2.09 Å, 2 K at 3.07 Å
O ×1; neighbours 4 Nb at 2.06 Å
O ×2; neighbours 3 Nb at 2.06–2.11 Å, 2 K at 2.80 Å
O ×2; neighbours 3 Nb at 2.06 Å
O ×1; neighbours 4 Nb at 2.06 Å
F ×1; neighbours 1 Nb at 2.17 Å, 5 K at 2.59–2.92 Å
F ×1; neighbours 1 Nb at 2.06 Å, 4 K at 2.92 Å
F ×1; neighbours 1 Nb at 2.17 Å, 5 K at 2.58–2.92 Å
F ×1; neighbours 1 Nb at 1.97 Å, 1 K at 2.45 Å
Volume 367.8 Å³ per formula unit, formation energy -1487 kcal/mol

---

### KSrNb2O6F
Space group Immm (No. 71), 44 atoms in the conventional cell
Cell: a = 3.853 Å, b = 7.668 Å, c = 22.080 Å
K ×4; neighbours 6 O at 2.74–2.80 Å
Sr ×2; neighbours 4 F at 2.62 Å, 8 O at 2.69–2.79 Å
Sr ×2; neighbours 8 O at 2.60–2.67 Å, 4 F at 2.82 Å
Nb ×8; neighbours 5 O at 1.76–1.99 Å, 1 F at 2.37 Å
O ×8; neighbours 1 Nb at 1.76 Å, 3 K at 2.74–2.80 Å
O ×4; neighbours 2 Nb at 1.99 Å, 2 Sr at 2.60 Å
O ×8; neighbours 2 Nb at 1.99 Å, 2 Sr at 2.67–2.69 Å
O ×4; neighbours 2 Nb at 1.97 Å, 2 Sr at 2.79 Å
F ×4; neighbours 2 Nb at 2.37 Å, 4 Sr at 2.62–2.82 Å
Volume 163.1 Å³ per formula unit, formation energy -787 kcal/mol

---

### Rb2KNbF6
Space group P-1 (No. 2), 10 atoms in the conventional cell
Cell: a = 6.251 Å, b = 6.300 Å, c = 6.333 Å, α = 60.57 °, β = 61.95 °, γ = 89.80 °
K ×1; neighbours 6 F at 2.54 Å
Rb ×2; neighbours 10 F at 2.80–3.57 Å
Nb ×1; neighbours 6 F at 2.05–2.14 Å
F ×2; neighbours 1 Nb at 2.05 Å, 1 K at 2.55 Å, 3 Rb at 2.80–3.54 Å
F ×2; neighbours 1 Nb at 2.14 Å, 1 K at 2.54 Å, 4 Rb at 2.91–3.40 Å
F ×2; neighbours 1 Nb at 2.05 Å, 1 K at 2.54 Å, 3 Rb at 2.83–3.57 Å
Volume 183.1 Å³ per formula unit, formation energy -691 kcal/mol